## Crystal structures (computed, machine-learned potential, ±0.05 eV per atom)

Li2B2S5
Space group Cmcm (No. 63), 36 atoms in the conventional cell
Cell: a = 15.904 Å, b = 6.365 Å, c = 6.757 Å
Li ×8 at 0.2298 0.5000 0.5000; neighbours 4 S at 2.50–2.52 Å
B ×8 at 0.0869 0.1386 0.7500; neighbours 3 S at 1.80 Å
S ×8 at 0.3051 0.7247 0.7500; neighbours 1 B at 1.80 Å, 4 Li at 2.50–2.52 Å
S ×8 at 0.4347 0.3602 0.7500; neighbours 1 B at 1.80 Å, 1 S at 2.08 Å
S ×4 at 0.0000 0.3215 0.7500; neighbours 2 B at 1.81 Å
Volume 171.0 Å³ per formula unit, formation energy −7.70 eV per formula unit

Ba2InSbO6
Space group Fm-3m (No. 225), 40 atoms in the conventional cell
Cell: a = 8.231 Å
Ba ×8 at 0.7500 0.7500 0.2500; neighbours 12 O at 2.91 Å
In ×4 at 0.0000 0.5000 0.0000; neighbours 6 O at 2.14 Å
Sb ×4 at 0.0000 0.0000 0.0000; neighbours 6 O at 1.98 Å
O ×24 at 0.2402 0.0000 0.0000; neighbours 1 Sb at 1.98 Å, 1 In at 2.14 Å, 4 Ba at 2.91 Å
Volume 139.4 Å³ per formula unit, formation energy −25.18 eV per formula unit
Same arrangement of atoms: Ca2ZnMoO6, Rb2NaEuCl6, Ba2NiReO6, Cs2NaRhF6

AgO2
Space group Pnnm (No. 58), 6 atoms in the conventional cell
Cell: a = 4.127 Å, b = 5.213 Å, c = 3.478 Å
Ag ×2 at 0.0000 0.0000 0.0000; neighbours 6 O at 2.26–2.34 Å
O ×4 at 0.8661 0.4201 0.0000; neighbours 1 O at 1.38 Å, 3 Ag at 2.26–2.34 Å
Volume 37.4 Å³ per formula unit, formation energy 0.39 eV per formula unit

LiV4OF11
Space group C2 (No. 5), 68 atoms in the conventional cell
Cell: a = 9.450 Å, b = 5.099 Å, c = 17.192 Å, β = 104.17 °
Li ×4 at 0.8135 0.5505 0.6358; neighbours 5 F at 1.91–2.29 Å, 1 O at 1.97 Å
V ×4 at 0.3074 0.0685 0.4365; neighbours 1 O at 1.82 Å, 5 F at 1.94–2.03 Å
V ×4 at 0.4585 0.5746 0.3166; neighbours 1 O at 1.80 Å, 5 F at 1.95–2.05 Å
V ×4 at 0.1891 0.0583 0.0623; neighbours 6 F at 1.91–1.96 Å
V ×4 at 0.5680 0.0582 0.1867; neighbours 6 F at 1.90–1.99 Å
O ×4 at 0.6320 0.6838 0.3772; neighbours 2 V at 1.80 Å, 1 Li at 1.97 Å
F ×4 at 0.3472 0.8703 0.3480; neighbours 2 V at 1.94–1.99 Å, 1 Li at 2.29 Å
F ×2 at 0.5000 0.9548 0.5000; neighbours 2 V at 1.97 Å
F ×4 at 0.6220 0.1671 0.8740; neighbours 2 V at 1.92 Å
F ×4 at 0.2765 0.7531 0.0293; neighbours 2 V at 1.91–1.96 Å
F ×4 at 0.2866 0.2339 0.5367; neighbours 1 Li at 1.91 Å, 2 V at 1.97–2.03 Å
F ×4 at 0.4573 0.2378 0.7150; neighbours 1 Li at 1.92 Å, 2 V at 1.99–2.02 Å
F ×4 at 0.1538 0.8646 0.1545; neighbours 2 V at 1.90–1.96 Å
F ×4 at 0.3953 0.3905 0.4020; neighbours 2 V at 1.95–1.99 Å, 1 Li at 2.09 Å
F ×2 at 0.0000 0.9498 0.0000; neighbours 2 V at 1.93 Å
F ×4 at 0.4785 0.7511 0.2196; neighbours 2 V at 1.93–1.95 Å
F ×4 at 0.1024 0.3650 0.0954; neighbours 2 V at 1.92–1.95 Å
F ×4 at 0.7450 0.4576 0.7456; neighbours 2 V at 1.93–2.05 Å, 1 Li at 2.19 Å
Volume 200.8 Å³ per formula unit, formation energy −52.51 eV per formula unit

MgOs3
Space group P6_3/mmc (No. 194), 8 atoms in the conventional cell
Cell: a = 5.486 Å, c = 4.400 Å
Mg ×2 at 0.3333 0.6667 0.7500; neighbours 12 Os at 2.70–2.74 Å
Os ×6 at 0.3385 0.1693 0.7500; neighbours 4 Mg at 2.70–2.74 Å, 8 Os at 2.70–2.79 Å
Volume 57.3 Å³ per formula unit, formation energy 1.85 eV per formula unit
Same arrangement of atoms: Tb3Pm, DyEr3, Sm3Lu, FeIr3

ZnSeO4
Space group Pmn2_1 (No. 31), 12 atoms in the conventional cell
Cell: a = 5.955 Å, b = 4.877 Å, c = 4.769 Å
Zn ×2 at 0.0000 0.9302 0.0361; neighbours 6 O at 2.03–2.25 Å
Se ×2 at 0.0000 0.3455 0.4765; neighbours 4 O at 1.61–1.66 Å
O ×2 at 0.0000 0.6608 0.3758; neighbours 1 Se at 1.61 Å, 1 Zn at 2.09 Å
O ×2 at 0.0000 0.3122 0.8145; neighbours 1 Se at 1.62 Å, 1 Zn at 2.14 Å
O ×4 at 0.7867 0.1762 0.3345; neighbours 1 Se at 1.66 Å, 2 Zn at 2.03–2.25 Å
Volume 69.3 Å³ per formula unit, formation energy −6.96 eV per formula unit